# Relaxed crystal structures (calculated, ±0.05 eV per atom)

### KBaLaWO6
Space group F-43m (No. 216), 40 atoms in the conventional cell
Cell: a = 8.555 Å
K ×4 at 0.7500 0.7500 0.7500; neighbours 12 O at 3.03 Å
Ba ×4 at 0.7500 0.7500 0.2500; neighbours 12 O at 3.03 Å
La ×4 at 0.0000 0.5000 0.5000; neighbours 6 O at 2.36 Å
W ×4 at 0.0000 0.5000 0.0000; neighbours 6 O at 1.92 Å
O ×24 at 0.7757 0.5000 0.0000; neighbours 1 W at 1.92 Å, 1 La at 2.36 Å, 2 Ba at 3.03 Å, 2 K at 3.03 Å
Volume 156.5 Å³ per formula unit, formation energy −28.87 eV per formula unit
Same arrangement of atoms: KYSnWO6, BaCaSmFeO6, CaEuYNbO6, BaSrGdBiO6

### CaCu3Ga2Sb2O12
Space group Pn-3 (No. 201), 40 atoms in the conventional cell, origin choice 2
Cell: a = 7.423 Å
Ca ×2 at 0.2500 0.2500 0.2500; neighbours 12 O at 2.62 Å
Ga ×4 at 0.5000 0.5000 0.5000; neighbours 6 O at 1.98 Å
Cu ×6 at 0.7500 0.7500 0.2500; neighbours 4 O at 1.96 Å
Sb ×4 at 0.5000 0.5000 0.0000; neighbours 6 O at 1.97 Å
O ×24 at 0.9458 0.2496 0.0721; neighbours 1 Cu at 1.96 Å, 1 Sb at 1.97 Å, 1 Ga at 1.98 Å, 1 Ca at 2.62 Å
Volume 204.5 Å³ per formula unit, formation energy −35.73 eV per formula unit
Same arrangement of atoms: CaCu3Fe2Sb2O12

### Hf3As2
Space group Pnma (No. 62), 20 atoms in the conventional cell
Cell: a = 10.428 Å, b = 3.640 Å, c = 10.063 Å
Hf ×4 at 0.0451 0.7500 0.1242; neighbours 5 As at 2.70–2.79 Å, 11 Hf at 3.23–3.76 Å
Hf ×4 at 0.1250 0.2500 0.5670; neighbours 5 As at 2.66–2.71 Å, 9 Hf at 3.06–3.64 Å
Hf ×4 at 0.2138 0.7500 0.7936; neighbours 5 As at 2.68–3.12 Å, 10 Hf at 3.06–3.76 Å
As ×4 at 0.9691 0.7500 0.6785; neighbours 7 Hf at 2.66–2.80 Å
As ×4 at 0.1948 0.2500 0.9983; neighbours 8 Hf at 2.71–3.12 Å
Volume 95.5 Å³ per formula unit, formation energy −5.42 eV per formula unit

### LiMg6SiO8
Space group Amm2 (No. 38), 32 atoms in the conventional cell
Cell: a = 8.224 Å, b = 6.017 Å, c = 5.981 Å
Li ×2 at 0.5000 0.0000 0.0120; neighbours 6 O at 2.04–2.27 Å
Mg ×2 at 0.0000 0.0000 0.0029; neighbours 6 O at 2.03–2.12 Å
Mg ×2 at 0.0000 0.0000 0.5055; neighbours 6 O at 2.12–2.14 Å
Mg ×8 at 0.7457 0.2468 0.2540; neighbours 6 O at 2.05–2.13 Å
Si ×2 at 0.5000 0.0000 0.5373; neighbours 4 O at 1.64–1.98 Å
O ×4 at 0.7526 0.0000 0.0023; neighbours 5 Mg at 2.03–2.13 Å, 1 Li at 2.08 Å
O ×4 at 0.7401 0.0000 0.5044; neighbours 1 Si at 1.98 Å, 5 Mg at 2.11–2.14 Å
O ×4 at 0.5000 0.7812 0.7019; neighbours 1 Si at 1.64 Å, 2 Li at 2.04–2.27 Å, 2 Mg at 2.05 Å
O ×4 at 0.0000 0.2488 0.2543; neighbours 6 Mg at 2.09–2.12 Å
Volume 148.0 Å³ per formula unit, formation energy −45.36 eV per formula unit

---

# Relaxed crystal structure

### Sr2TaN3
Space group C2/c (No. 15), 48 atoms in the conventional cell
Cell: a = 5.978 Å, b = 11.230 Å, c = 12.536 Å, β = 92.54 °
Sr ×8; neighbours 6 N at 2.60–3.04 Å
Sr ×8; neighbours 7 N at 2.59–3.36 Å
Ta ×8; neighbours 4 N at 1.90–2.00 Å
N ×4; neighbours 2 Ta at 1.97 Å, 4 Sr at 2.84–2.98 Å
N ×4; neighbours 2 Ta at 2.00 Å, 4 Sr at 2.78–3.04 Å
N ×8; neighbours 1 Ta at 1.92 Å, 4 Sr at 2.59–3.00 Å
N ×8; neighbours 1 Ta at 1.90 Å, 5 Sr at 2.61–3.36 Å
Volume 105.1 Å³ per formula unit, formation energy -7.31 eV per formula unit